Relaxed crystal structure (computed, machine-learned potential, ±0.05 eV/atom)

NH3
Space group P2_13 (No. 198), 16 atoms in the conventional cell
Cell: a = 4.999 Å
H ×12 at 0.0218 0.3737 0.3612
N ×4 at 0.0404 0.0404 0.0404
Volume 31.2 Å³ per formula unit, formation energy -0.308 eV/atom

---

Relaxed crystal structures (±0.05 eV per atom)

### V2H15N3O12
Space group P2_1/c (No. 14), 128 atoms in the conventional cell
Cell: a = 8.482 Å, b = 8.797 Å, c = 17.206 Å, β = 100.66 °
V ×4 at 0.2376 0.1594 0.4469
V ×4 at 0.2280 0.3640 0.2892
H ×4 at 0.5587 0.3442 0.1922
H ×4 at 0.6800 0.1990 0.1746
H ×4 at 0.6605 0.3537 0.1161
H ×4 at 0.0819 0.9337 0.4141
H ×4 at 0.2344 0.5874 0.1408
H ×4 at 0.5017 0.2409 0.1132
H ×4 at 0.8154 0.7451 0.8609
H ×4 at 0.4435 0.7001 0.0783
H ×4 at 0.9255 0.1119 0.2110
H ×4 at 0.1576 0.9533 0.1372
H ×4 at 0.2301 0.0703 0.2999
H ×4 at 0.4476 0.7985 0.1520
H ×4 at 0.7684 0.3511 0.4683
H ×4 at 0.9455 0.3549 0.5127
H ×4 at 0.8019 0.5470 0.5644
N ×4 at 0.6005 0.2846 0.1491
N ×4 at 0.1142 0.5597 0.1201
N ×4 at 0.1853 0.9569 0.1983
O ×4 at 0.1918 0.9562 0.4397
O ×4 at 0.2667 0.1525 0.3360
O ×4 at 0.2465 0.2737 0.5979
O ×4 at 0.1395 0.2238 0.5278
O ×4 at 0.4028 0.3770 0.2622
O ×4 at 0.6257 0.2505 0.3911
O ×4 at 0.0937 0.2954 0.2159
O ×4 at 0.9586 0.1781 0.3937
O ×4 at 0.4181 0.1515 0.4932
O ×4 at 0.1805 0.5729 0.2875
O ×4 at 0.8480 0.4145 0.5011
O ×4 at 0.2207 0.3659 0.4035
Volume 315.4 Å³ per formula unit, formation energy -28.54 eV per formula unit

### V2H15N3O12
Space group P2_1/c (No. 14), 128 atoms in the conventional cell
Cell: a = 5.772 Å, b = 9.673 Å, c = 22.201 Å, β = 99.35 °
V ×4 at 0.7801 0.6826 0.4365
V ×4 at 0.5907 0.9041 0.3379
H ×4 at 0.9050 0.8543 0.2816
H ×4 at 0.3092 0.7292 0.1111
H ×4 at 0.2680 0.8808 0.0649
H ×4 at 0.1104 0.5767 0.3457
H ×4 at 0.7355 0.9387 0.1578
H ×4 at 0.0426 0.7515 0.0588
H ×4 at 0.3407 0.0817 0.9605
H ×4 at 0.7432 0.2731 0.1003
H ×4 at 0.1835 0.5288 0.2805
H ×4 at 0.9502 0.6131 0.1942
H ×4 at 0.4931 0.6309 0.3416
H ×4 at 0.8675 0.3952 0.1360
H ×4 at 0.2844 0.8993 0.4732
H ×4 at 0.5004 0.8586 0.5197
H ×4 at 0.2780 0.0367 0.5531
N ×4 at 0.2050 0.7877 0.0795
N ×4 at 0.7576 0.0367 0.1741
N ×4 at 0.9071 0.7063 0.2128
O ×4 at 0.6414 0.5410 0.4520
O ×4 at 0.6303 0.6955 0.3525
O ×4 at 0.7139 0.6631 0.5639
O ×4 at 0.7626 0.7621 0.5174
O ×4 at 0.8943 0.9186 0.3146
O ×4 at 0.2859 0.8684 0.3890
O ×4 at 0.4987 0.8671 0.2474
O ×4 at 0.3223 0.8498 0.2751
O ×4 at 0.0528 0.6427 0.4354
O ×4 at 0.5254 0.0651 0.3397
O ×4 at 0.3393 0.8933 0.5169
O ×4 at 0.7590 0.8892 0.4195
Volume 305.8 Å³ per formula unit, formation energy -25.19 eV per formula unit

### ZnV2H18N6O10
Space group P2_1/c (No. 14), 148 atoms in the conventional cell
Cell: a = 7.652 Å, b = 12.103 Å, c = 15.982 Å, β = 115.31 °
V ×4 at 0.3509 0.6203 0.5492
V ×4 at 0.3743 0.9844 0.6137
Zn ×4 at 0.9879 0.6848 0.7058
H ×4 at 0.4250 0.4592 0.6740
H ×4 at 0.3991 0.4089 0.5733
H ×4 at 0.2061 0.4413 0.5901
H ×4 at 0.1006 0.9612 0.4432
H ×4 at 0.2348 0.8481 0.4732
H ×4 at 0.3141 0.9620 0.4409
H ×4 at 0.3638 0.6994 0.8121
H ×4 at 0.2472 0.7907 0.8446
H ×4 at 0.2836 0.8129 0.7521
H ×4 at 0.9629 0.6928 0.5420
H ×4 at 0.9891 0.8187 0.5831
H ×4 at 0.7748 0.7572 0.5443
H ×4 at 0.9459 0.4882 0.6420
H ×4 at 0.9044 0.4919 0.7348
H ×4 at 0.1302 0.4866 0.7452
H ×4 at 0.7058 0.7766 0.7321
H ×4 at 0.8905 0.7539 0.8323
H ×4 at 0.7485 0.6512 0.7756
N ×4 at 0.3442 0.4641 0.6046
N ×4 at 0.2392 0.9322 0.4758
N ×4 at 0.2507 0.7533 0.7881
N ×4 at 0.9202 0.7456 0.5794
N ×4 at 0.9956 0.5186 0.7077
N ×4 at 0.8128 0.7218 0.7680
O ×4 at 0.5316 0.6700 0.5083
O ×4 at 0.6055 0.5796 0.5748
O ×4 at 0.1540 0.6859 0.4418
O ×4 at 0.0867 0.5891 0.4744
O ×4 at 0.6162 0.9392 0.7035
O ×4 at 0.5864 0.9131 0.6093
O ×4 at 0.2761 0.9755 0.7044
O ×4 at 0.1307 0.9554 0.6101
O ×4 at 0.3605 0.6971 0.6327
O ×4 at 0.3903 0.1135 0.5957
Volume 334.5 Å³ per formula unit, formation energy -27.72 eV per formula unit

### Zn2H10N12O5
Space group P2/c (No. 13), 58 atoms in the conventional cell
Cell: a = 9.819 Å, b = 5.886 Å, c = 14.046 Å, β = 134.33 °
Zn ×4 at 0.3940 0.7486 0.9491
H ×4 at 0.0482 0.7079 0.8642
H ×4 at 0.1989 0.6052 0.0062
H ×4 at 0.1169 0.0258 0.7469
H ×4 at 0.2002 0.8894 0.7002
H ×4 at 0.0775 0.3445 0.8261
N ×4 at 0.4091 0.0540 0.0354
N ×4 at 0.3343 0.1130 0.0716
N ×4 at 0.2620 0.1742 0.1050
N ×4 at 0.4168 0.4524 0.8759
N ×4 at 0.3295 0.3896 0.7647
N ×4 at 0.2453 0.3260 0.6586
O ×4 at 0.1636 0.6141 0.9219
O ×4 at 0.1590 0.8747 0.7462
O ×2 at 0.0000 0.2418 0.7500
Volume 290.3 Å³ per formula unit, formation energy -9.09 eV per formula unit

### ZnH8N6O12
Space group P-1 (No. 2), 108 atoms in the conventional cell
Cell: a = 7.456 Å, b = 11.985 Å, c = 12.954 Å, α = 103.11 °, β = 92.56 °, γ = 106.12 °
Zn ×2 at 0.9268 0.2088 0.2721
Zn ×2 at 0.4754 0.6522 0.2313
H ×2 at 0.8567 0.5085 0.4025
H ×2 at 0.6815 0.5687 0.4245
H ×2 at 0.6347 0.4220 0.4010
H ×2 at 0.6925 0.4890 0.3016
H ×2 at 0.9133 0.5740 0.1289
H ×2 at 0.8531 0.6504 0.0484
H ×2 at 0.9005 0.7133 0.1795
H ×2 at 0.0732 0.6924 0.1081
H ×2 at 0.2253 0.9683 0.0115
H ×2 at 0.1470 0.0736 0.0861
H ×2 at 0.2711 0.1022 0.9836
H ×2 at 0.3764 0.0865 0.0946
H ×2 at 0.2427 0.9462 0.4151
H ×2 at 0.1598 0.7960 0.3856
H ×2 at 0.0401 0.8801 0.4553
H ×2 at 0.2435 0.8733 0.5107
N ×2 at 0.7173 0.4965 0.3816
N ×2 at 0.9346 0.6579 0.1167
N ×2 at 0.2542 0.0582 0.0433
N ×2 at 0.1721 0.8741 0.4414
N ×2 at 0.2750 0.2999 0.3817
N ×2 at 0.9342 0.3375 0.1284
N ×2 at 0.5610 0.1143 0.2866
N ×2 at 0.9942 0.9867 0.2313
N ×2 at 0.6787 0.8173 0.3939
N ×2 at 0.1941 0.5785 0.3551
N ×2 at 0.4702 0.4310 0.1109
N ×2 at 0.4636 0.8032 0.1082
O ×2 at 0.3006 0.2804 0.2868
O ×2 at 0.1068 0.2784 0.4069
O ×2 at 0.4067 0.3404 0.4550
O ×2 at 0.9160 0.3561 0.2291
O ×2 at 0.9628 0.2423 0.0834
O ×2 at 0.9241 0.4142 0.0820
O ×2 at 0.5872 0.1215 0.1936
O ×2 at 0.7067 0.1633 0.3574
O ×2 at 0.4103 0.0648 0.3124
O ×2 at 0.9704 0.0030 0.3259
O ×2 at 0.9663 0.0638 0.1799
O ×2 at 0.0435 0.9031 0.1808
O ×2 at 0.5166 0.8234 0.3747
O ×2 at 0.7276 0.7355 0.3290
O ×2 at 0.7882 0.8840 0.4702
O ×2 at 0.3454 0.5555 0.3290
O ×2 at 0.1257 0.6363 0.3041
O ×2 at 0.1211 0.5427 0.4292
O ×2 at 0.3275 0.4510 0.0758
O ×2 at 0.5951 0.5220 0.1748
O ×2 at 0.4990 0.3340 0.0900
O ×2 at 0.6332 0.8141 0.1297
O ×2 at 0.3429 0.7238 0.1429
O ×2 at 0.4078 0.8624 0.0567
Volume 269.0 Å³ per formula unit, formation energy -14.67 eV per formula unit

### Zn5H2N2O14
Space group P-1 (No. 2), 23 atoms in the conventional cell
Cell: a = 5.275 Å, b = 6.476 Å, c = 8.465 Å, α = 109.73 °, β = 100.60 °, γ = 90.28 °
Zn ×2 at 0.9975 0.2324 0.0034
Zn ×2 at 0.5212 0.0402 0.1708
Zn ×1 at 0.5000 0.5000 0.0000
H ×2 at 0.0944 0.1341 0.2824
N ×2 at 0.8945 0.3021 0.5807
O ×2 at 0.3512 0.7580 0.9264
O ×2 at 0.7143 0.7839 0.1286
O ×2 at 0.2849 0.6929 0.3154
O ×2 at 0.1621 0.0886 0.1786
O ×2 at 0.0869 0.4199 0.6364
O ×2 at 0.1830 0.5646 0.1428
O ×2 at 0.8223 0.1662 0.4370
Volume 266.8 Å³ per formula unit, formation energy -16.95 eV per formula unit

---

Mixtures of solids and their lowest-energy products at 0 K

NH3 + PrN: no products of lower energy found
3 Tl2Te3 + 9 Ag2Te ⟶ 5 Te + 2 TlTe + Ag18Tl4Te11   -95 ± 150 kJ/mol